# Cs2AAlX6, space group Fm-3m: lattice parameter a in Å (computed, machine-learned potential, ±0.7%)

| A \ X | F | Cl | Br |
| --- | --- | --- | --- |
| Na | 8.54 | 10.16 |  |
| K |  | 10.50 | 11.09 |
| Rb | 8.96 | 10.69 | 11.28 |

---

# CsK2AlZ6 in Fm-3m (No. 225): Z = F, Cl, Br and I (±0.03 eV/atom)

compound   a (Å)   volume per formula unit (Å³)  Z–Al distance (Å)  formation energy from the elements (eV/atom)
CsK2AlF6   9.025   183.8                         1.80               -3.340
CsK2AlCl6  10.889  322.8                         2.31               -2.018
CsK2AlBr6  11.489  379.1                         2.48               -1.620
CsK2AlI6   12.396  476.3                         2.72               -1.184